RMoO3 in Pm-3m (No. 221): R = Na, Rb and Cs (calculated, from a machine-learned potential, ±0.03 eV per atom)

compound: NaMoO3, RbMoO3, CsMoO3
a (Å): 3.855, 3.949, 4.033
R–O distance (Å): 2.73, 2.79, 2.85
energy of formation (eV per formula unit): -10.59, -10.39, -9.43

Crystal structures of MoO4 (±7 meV/atom)

1) C2/m, 75.7 Å³ per formula unit, energy above the lowest 493 meV/atom
   Mo: 6 O at 1.68–2.54 Å
   O: 1 Mo at 1.69 Å
   O: 3 Mo at 1.97–2.24 Å
   O: 1 Mo at 1.68 Å
   O: 1 Mo at 2.54 Å
2) Cc, 77.9 Å³ per formula unit, energy above the lowest 248 meV/atom
   Mo: 6 O at 1.68–2.41 Å
   O: 1 Mo at 1.68 Å
   O: 1 Mo at 1.68 Å
   O: 1 O at 1.52 Å, 2 Mo at 1.97–2.41 Å
   O: 1 O at 1.52 Å, 2 Mo at 1.98–2.14 Å
3) P-1, 61.2 Å³ per formula unit, energy above the lowest 250 meV/atom
   Mo: 7 O at 1.76–2.39 Å
   O: 1 O at 1.47 Å, 1 Mo at 1.85 Å
   O: 1 O at 1.47 Å, 1 Mo at 1.90 Å
   O: 2 Mo at 1.76–2.23 Å
   O: 3 Mo at 1.87–2.39 Å
4) C2/m, 87.7 Å³ per formula unit, energy above the lowest 0 meV/atom
   Mo: 5 O at 1.68–2.12 Å
   O: 1 Mo at 1.68 Å
   O: 3 Mo at 1.99–2.12 Å
   O: 1 O at 1.21 Å
   O: 1 Mo at 1.68 Å

Crystal structures of Mo4O11

A) P2_1/c, 222.2 Å³ per formula unit, relative energy 0 meV/atom; a = 6.690 Å, b = 5.437 Å, c = 24.506 Å, β = 94.3 °
   Mo: 4 to 6 O at 1.75–2.15 Å
   O: 2 Mo at 1.75–2.15 Å

B) Pna2_1, 224.2 Å³ per formula unit, relative energy 3 meV/atom; a = 24.428 Å, b = 6.744 Å, c = 5.444 Å
   Mo: 4 to 6 O at 1.74–2.15 Å
   O: 2 Mo at 1.74–2.15 Å

C) Pnma, 227.1 Å³ per formula unit, relative energy 4 meV/atom; a = 24.463 Å, b = 5.481 Å, c = 6.773 Å
   Mo: 4 to 6 O at 1.75–2.12 Å
   O: 2 Mo at 1.75–2.12 Å

Relaxed crystal structures (±0.7 kcal/mol per atom)

ZrMo2O11
Space group Cc (No. 9), 112 atoms in the conventional cell
Cell: a = 11.752 Å, b = 17.078 Å, c = 9.529 Å, β = 124.64 °
Zr ×4 at 0.1886 0.1534 0.1239; neighbours 8 O at 2.07–2.32 Å
Zr ×4 at 0.1025 0.6197 0.9620; neighbours 9 O at 2.06–2.73 Å
Mo ×4 at 0.9096 0.2563 0.0783; neighbours 6 O at 1.74–2.24 Å
Mo ×4 at 0.5567 0.1893 0.2829; neighbours 6 O at 1.70–2.68 Å
Mo ×4 at 0.7559 0.4547 0.3309; neighbours 6 O at 1.67–2.22 Å
Mo ×4 at 0.2982 0.4587 0.2865; neighbours 6 O at 1.68–2.52 Å
O ×4 at 0.8485 0.3164 0.9015; neighbours 1 Mo at 1.74 Å, 1 Zr at 2.27 Å
O ×4 at 0.1127 0.6196 0.4354; neighbours 1 Mo at 1.70 Å
O ×4 at 0.6857 0.3872 0.1758; neighbours 1 Mo at 1.67 Å
O ×4 at 0.4058 0.5106 0.4636; neighbours 1 Mo at 1.68 Å
O ×4 at 0.0855 0.1925 0.2463; neighbours 1 O at 1.51 Å, 1 Mo at 2.07 Å, 1 Zr at 2.21 Å
O ×4 at 0.5685 0.2171 0.0760; neighbours 1 O at 1.51 Å, 1 Mo at 2.11 Å, 1 Zr at 2.15 Å
O ×4 at 0.9642 0.5019 0.4878; neighbours 2 O at 1.47–1.49 Å, 1 Mo at 2.17 Å, 1 Zr at 2.73 Å
O ×4 at 0.3624 0.3417 0.2720; neighbours 2 O at 1.43–1.48 Å, 1 Mo at 2.17 Å
O ×4 at 0.1128 0.2223 0.8927; neighbours 1 Mo at 1.74 Å, 1 Zr at 2.19 Å
O ×4 at 0.2235 0.5295 0.1218; neighbours 1 Mo at 1.77 Å, 1 Zr at 2.06 Å
O ×4 at 0.9416 0.3211 0.2415; neighbours 1 Mo at 1.77 Å, 1 Zr at 2.12 Å
O ×4 at 0.6869 0.4518 0.7343; neighbours 1 Mo at 1.79 Å, 1 Zr at 2.09 Å
O ×4 at 0.3706 0.1866 0.1540; neighbours 1 Mo at 1.80 Å, 1 Zr at 2.07 Å
O ×4 at 0.7684 0.1987 0.0291; neighbours 1 Mo at 1.75 Å, 1 Zr at 2.15 Å
O ×4 at 0.1658 0.4219 0.3091; neighbours 1 Mo at 1.80 Å, 1 Zr at 2.10 Å
O ×4 at 0.6960 0.4318 0.4598; neighbours 1 Mo at 1.77 Å, 1 Zr at 2.17 Å
O ×4 at 0.1177 0.2596 0.1718; neighbours 1 O at 1.51 Å, 1 Mo at 2.07 Å, 1 Zr at 2.15 Å
O ×4 at 0.6867 0.1692 0.2177; neighbours 1 O at 1.51 Å, 1 Mo at 1.98 Å, 1 Zr at 2.21 Å
O ×4 at 0.9375 0.4794 0.3227; neighbours 1 O at 1.47 Å, 1 Mo at 2.22 Å, 1 Zr at 2.34 Å
O ×4 at 0.4106 0.4053 0.2216; neighbours 1 O at 1.43 Å, 1 Mo at 1.97 Å
O ×4 at 0.9485 0.1554 0.9608; neighbours 1 O at 1.48 Å, 2 Mo at 2.24–2.52 Å, 1 Zr at 2.32 Å
O ×4 at 0.9574 0.5790 0.0404; neighbours 1 O at 1.49 Å, 2 Mo at 2.13–2.68 Å, 1 Zr at 2.32 Å
Volume 196.7 Å³ per formula unit, formation energy -542 kcal/mol

Rb5FeHfMo6O24
Space group P6_3 (No. 173), 74 atoms in the conventional cell
Cell: a = 10.084 Å, c = 14.990 Å
Rb ×6 at 0.3124 0.2418 0.7546; neighbours 10 O at 2.84–3.70 Å
Rb ×2 at 0.0000 0.0000 0.0091; neighbours 9 O at 2.82–3.26 Å
Rb ×2 at 0.3333 0.6667 0.0720; neighbours 9 O at 3.05–3.17 Å
Hf ×2 at 0.3333 0.6667 0.4717; neighbours 6 O at 2.05–2.08 Å
Fe ×2 at 0.3333 0.6667 0.8124; neighbours 6 O at 1.99 Å
Mo ×6 at 0.6603 0.0238 0.4228; neighbours 4 O at 1.73–1.83 Å
Mo ×6 at 0.3149 0.9061 0.6547; neighbours 4 O at 1.72–1.81 Å
O ×6 at 0.4084 0.8500 0.8901; neighbours 1 Mo at 1.79 Å, 1 Fe at 1.99 Å, 2 Rb at 3.17–3.70 Å
O ×6 at 0.7664 0.2522 0.2312; neighbours 1 Mo at 1.80 Å, 1 Fe at 2.00 Å, 1 Rb at 2.84 Å
O ×6 at 0.7804 0.8229 0.6394; neighbours 1 Mo at 1.72 Å, 3 Rb at 2.82–3.14 Å
O ×6 at 0.3070 0.4825 0.3987; neighbours 1 Mo at 1.83 Å, 1 Hf at 2.05 Å, 1 Rb at 3.03 Å
O ×6 at 0.9407 0.7635 0.3641; neighbours 1 Mo at 1.73 Å, 3 Rb at 3.01–3.10 Å
O ×6 at 0.8486 0.4874 0.0501; neighbours 1 Mo at 1.81 Å, 1 Hf at 2.08 Å
O ×6 at 0.9442 0.6545 0.5342; neighbours 1 Mo at 1.73 Å, 3 Rb at 3.09–3.33 Å
O ×6 at 0.4755 0.0664 0.6972; neighbours 1 Mo at 1.74 Å, 3 Rb at 2.96–3.08 Å
Volume 660.0 Å³ per formula unit, formation energy -1921 kcal/mol

Median bond lengths in relaxed crystals

{"bond": "Mo(VI)–O", "neighbours": "4", "average length, median (Å)": "1.77", "average length, middle 80% (Å)": "1.76–1.79", "crystals": "164", "example": "Cs3LaMo3O12"}
{"bond": "Mo(VI)–O", "neighbours": "6", "average length, median (Å)": "1.91", "average length, middle 80% (Å)": "1.89–1.92", "crystals": "26", "example": "Li3La3Mo2O12"}

bond,neighbours,"average length, median (Å)","average length, middle 80% (Å)",crystals,example
Mo(IV)–O,4,1.89,1.87–1.93,4,MoSi4O10
Mo(IV)–O,6,2.01,1.98–2.04,67,Ca3Mo2O7